## Crystal structures (computed, machine-learned potential, ±0.7 kcal/mol per atom)

Sr2FeO3
Space group Immm (No. 71), 12 atoms in the conventional cell
Cell: a = 3.512 Å, b = 3.923 Å, c = 12.880 Å
Sr ×4 at 0.0000 0.5000 0.6494
Fe ×2 at 0.0000 0.5000 0.0000
O ×2 at 0.0000 0.0000 0.0000
O ×4 at 0.0000 0.5000 0.8432
Volume 88.7 Å³ per formula unit, formation energy -356 kcal/mol

K2HgRhF6
Space group Fm-3m (No. 225), 40 atoms in the conventional cell
Cell: a = 8.706 Å
K ×8 at 0.2500 0.7500 0.2500
Hg ×4 at 0.0000 0.0000 0.5000
Rh ×4 at 0.5000 0.5000 0.0000
F ×24 at 0.2301 0.5000 0.5000
Volume 164.9 Å³ per formula unit, formation energy -464 kcal/mol
Same arrangement of atoms: Cs2AgPrI6, Cs2TlGaI6, Cs2TlYI6, Ba2PuPaO6

* * *

## Crystal structures (±0.05 eV per atom)

### CeFe4Al8
Space group I4/mmm (No. 139), 26 atoms in the conventional cell
Cell: a = 8.767 Å, c = 5.019 Å
Ce ×2 at 0.0000 0.0000 0.0000
Al ×8 at 0.5000 0.8437 0.5000
Al ×8 at 0.5000 0.2770 0.0000
Fe ×8 at 0.7500 0.2500 0.7500
Volume 192.9 Å³ per formula unit, formation energy -5.04 eV per formula unit
Same arrangement of atoms: PrFe4Al8

### CH5N9O4
Space group P2_1/c (No. 14), 152 atoms in the conventional cell
Cell: a = 15.479 Å, b = 10.072 Å, c = 10.103 Å, β = 108.49 °
H ×4 at 0.9642 0.1092 0.8080
H ×4 at 0.6954 0.6664 0.9592
H ×4 at 0.8422 0.1900 0.5215
H ×4 at 0.6539 0.4104 0.6719
H ×4 at 0.5499 0.0553 0.8924
H ×4 at 0.3852 0.3854 0.9790
H ×4 at 0.8971 0.8336 0.9305
H ×4 at 0.9536 0.2770 0.8491
H ×4 at 0.4534 0.3895 0.6647
H ×4 at 0.8275 0.8851 0.7791
C ×4 at 0.3787 0.0787 0.9653
C ×4 at 0.8842 0.1416 0.9262
N ×4 at 0.9328 0.5419 0.8430
N ×4 at 0.7965 0.0116 0.0060
N ×4 at 0.7126 0.5891 0.7517
N ×4 at 0.8965 0.4731 0.9288
N ×4 at 0.7903 0.3720 0.5499
N ×4 at 0.8436 0.2097 0.0031
N ×4 at 0.5872 0.2425 0.5360
N ×4 at 0.3448 0.2014 0.9322
N ×4 at 0.8545 0.0170 0.9294
N ×4 at 0.5552 0.3241 0.9134
N ×4 at 0.4343 0.4583 0.5872
N ×4 at 0.8558 0.5452 0.0071
N ×4 at 0.6344 0.1678 0.6494
N ×4 at 0.3431 0.0100 0.8474
N ×4 at 0.2884 0.2046 0.7986
N ×4 at 0.8805 0.5883 0.3639
N ×4 at 0.6368 0.6930 0.9770
N ×4 at 0.9420 0.1794 0.8618
O ×4 at 0.6786 0.2393 0.7481
O ×4 at 0.5780 0.4359 0.8910
O ×4 at 0.8182 0.0293 0.5708
O ×4 at 0.9689 0.4659 0.7784
O ×4 at 0.6302 0.0474 0.6584
O ×4 at 0.9318 0.6620 0.8278
O ×4 at 0.1451 0.3343 0.9821
O ×4 at 0.5017 0.2550 0.8203
Volume 186.7 Å³ per formula unit, formation energy 1.97 eV per formula unit

### H5BNCl
Space group Cmc2_1 (No. 36), 32 atoms in the conventional cell
Cell: a = 6.595 Å, b = 5.871 Å, c = 8.195 Å
B ×4 at 0.5000 0.3573 0.4740
H ×4 at 0.5000 0.7213 0.4561
H ×8 at 0.6251 0.6357 0.6179
H ×8 at 0.3467 0.3284 0.3981
N ×4 at 0.5000 0.6043 0.5481
Cl ×4 at 0.5000 0.1521 0.6549
Volume 79.3 Å³ per formula unit, formation energy -4.12 eV per formula unit